## Crystal structures (calculated, ±0.05 eV per atom)

Mg5Si6
Space group P1 (No. 1), 22 atoms in the conventional cell
Cell: a = 4.347 Å, b = 8.394 Å, c = 11.621 Å, α = 91.69 °, β = 100.00 °, γ = 92.75 °
Mg ×1; neighbours 5 Si at 2.68–2.89 Å, 4 Mg at 3.30–3.43 Å
Mg ×1; neighbours 5 Si at 2.61–2.79 Å, 6 Mg at 3.19–3.44 Å
Mg ×1; neighbours 5 Si at 2.79–2.95 Å, 5 Mg at 3.19–3.44 Å
Mg ×1; neighbours 6 Si at 2.78–3.05 Å, 5 Mg at 3.19–3.35 Å
Mg ×1; neighbours 6 Si at 2.67–3.03 Å, 6 Mg at 3.15–3.43 Å
Mg ×1; neighbours 4 Si at 2.67–2.73 Å, 3 Mg at 3.19–3.32 Å
Mg ×1; neighbours 7 Si at 2.67–3.10 Å, 3 Mg at 3.19–3.27 Å
Mg ×1; neighbours 5 Si at 2.66–3.02 Å, 6 Mg at 3.19–3.36 Å
Mg ×1; neighbours 7 Si at 2.78–3.05 Å, 5 Mg at 3.23–3.36 Å
Mg ×1; neighbours 7 Si at 2.80–3.03 Å, 5 Mg at 3.15–3.35 Å
Si ×1; neighbours 2 Si at 2.43–2.47 Å, 5 Mg at 2.67–3.03 Å
Si ×1; neighbours 2 Si at 2.43–2.47 Å, 6 Mg at 2.72–2.86 Å
Si ×1; neighbours 3 Si at 2.37–2.43 Å, 5 Mg at 2.74–2.96 Å
Si ×1; neighbours 2 Si at 2.38–2.43 Å, 6 Mg at 2.61–2.92 Å
Si ×1; neighbours 4 Si at 2.37–2.47 Å, 3 Mg at 2.85–2.93 Å
Si ×1; neighbours 3 Si at 2.43–2.51 Å, 4 Mg at 2.68–3.05 Å
Si ×1; neighbours 3 Si at 2.43–2.49 Å, 3 Mg at 2.66–3.04 Å
Si ×1; neighbours 2 Si at 2.49–2.54 Å, 6 Mg at 2.67–2.86 Å
Si ×1; neighbours 3 Si at 2.40–2.54 Å, 3 Mg at 2.69–2.84 Å
Si ×1; neighbours 3 Si at 2.43–2.49 Å, 5 Mg at 2.66–3.03 Å
Si ×1; neighbours 3 Si at 2.43–2.51 Å, 5 Mg at 2.67–3.05 Å
Si ×1; neighbours 2 Si at 2.46–2.47 Å, 6 Mg at 2.68–3.10 Å
Volume 208.4 Å³ per formula unit, formation energy 1.00 eV per formula unit

Mg7Si4
Space group Pm (No. 6), 22 atoms in the conventional cell
Cell: a = 8.790 Å, b = 3.616 Å, c = 14.241 Å, β = 96.59 °
Mg ×1; neighbours 4 Si at 2.72–2.76 Å, 5 Mg at 2.90–3.20 Å
Mg ×1; neighbours 2 Si at 2.85–2.93 Å, 8 Mg at 3.01–3.28 Å
Mg ×1; neighbours 3 Si at 2.79–2.81 Å, 7 Mg at 3.04–3.12 Å
Mg ×1; neighbours 4 Si at 2.66–2.97 Å, 7 Mg at 3.01–3.51 Å
Mg ×1; neighbours 4 Si at 2.87–3.03 Å, 5 Mg at 3.07–3.24 Å
Mg ×1; neighbours 3 Si at 2.77–3.08 Å, 7 Mg at 2.95–3.52 Å
Mg ×1; neighbours 4 Si at 2.92–2.95 Å, 7 Mg at 3.16–3.51 Å
Mg ×1; neighbours 4 Si at 2.87–3.12 Å, 7 Mg at 3.05–3.36 Å
Mg ×1; neighbours 1 Si at 2.86 Å, 8 Mg at 3.15–3.45 Å
Mg ×1; neighbours 2 Si at 2.84–3.10 Å, 8 Mg at 3.12–3.22 Å
Mg ×1; neighbours 4 Si at 2.81–2.86 Å, 6 Mg at 3.07–3.52 Å
Mg ×1; neighbours 3 Si at 2.76–2.89 Å, 6 Mg at 2.90–3.45 Å
Mg ×1; neighbours 3 Si at 2.74–2.90 Å, 7 Mg at 3.01–3.26 Å
Mg ×1; neighbours 1 Si at 2.69 Å, 8 Mg at 3.05–3.36 Å
Si ×1; neighbours 3 Si at 2.40–2.58 Å, 5 Mg at 2.76–3.10 Å
Si ×1; neighbours 2 Si at 2.37 Å, 6 Mg at 2.79–3.03 Å
Si ×1; neighbours 3 Si at 2.44–2.47 Å, 6 Mg at 2.75–3.12 Å
Si ×1; neighbours 3 Si at 2.46–2.51 Å, 6 Mg at 2.79–3.08 Å
Si ×1; neighbours 3 Si at 2.46–2.58 Å, 5 Mg at 2.77–2.81 Å
Si ×1; neighbours 2 Si at 2.44 Å, 6 Mg at 2.66–2.87 Å
Si ×1; neighbours 3 Si at 2.37–2.47 Å, 4 Mg at 2.72–2.87 Å
Si ×1; neighbours 3 Si at 2.40–2.51 Å, 4 Mg at 2.69–2.95 Å
Volume 224.8 Å³ per formula unit, formation energy 1.11 eV per formula unit

Mg4Si3
Space group P1 (No. 1), 28 atoms in the conventional cell
Cell: a = 6.312 Å, b = 7.233 Å, c = 12.843 Å, α = 105.59 °, β = 97.10 °, γ = 103.60 °
Mg ×1; neighbours 7 Si at 2.75–3.15 Å, 6 Mg at 3.13–3.50 Å
Mg ×1; neighbours 5 Si at 2.69–3.09 Å, 8 Mg at 3.07–3.38 Å
Mg ×1; neighbours 4 Si at 2.71–2.83 Å, 7 Mg at 2.97–3.47 Å
Mg ×1; neighbours 6 Si at 2.72–2.93 Å, 6 Mg at 3.07–3.30 Å
Mg ×1; neighbours 3 Si at 2.68–2.82 Å, 6 Mg at 2.97–3.50 Å
Mg ×1; neighbours 5 Si at 2.73–3.09 Å, 8 Mg at 3.05–3.52 Å
Mg ×1; neighbours 4 Si at 2.68–2.89 Å, 6 Mg at 2.97–3.52 Å
Mg ×1; neighbours 5 Si at 2.73–2.93 Å, 7 Mg at 3.06–3.51 Å
Mg ×1; neighbours 4 Si at 2.74–2.94 Å, 5 Mg at 3.24–3.51 Å
Mg ×1; neighbours 5 Si at 2.74–2.81 Å, 7 Mg at 3.10–3.48 Å
Mg ×1; neighbours 6 Si at 2.73–3.10 Å, 6 Mg at 3.04–3.46 Å
Mg ×1; neighbours 4 Si at 2.71–3.00 Å, 7 Mg at 3.13–3.49 Å
Mg ×1; neighbours 5 Si at 2.64–3.10 Å, 6 Mg at 3.05–3.47 Å
Mg ×1; neighbours 3 Si at 2.71–2.77 Å, 6 Mg at 2.97–3.28 Å
Mg ×1; neighbours 6 Si at 2.74–2.99 Å, 8 Mg at 3.13–3.52 Å
Mg ×1; neighbours 5 Si at 2.68–3.07 Å, 7 Mg at 2.99–3.46 Å
Si ×1; neighbours 2 Si at 2.42–2.45 Å, 6 Mg at 2.72–3.10 Å
Si ×1; neighbours 2 Si at 2.40 Å, 6 Mg at 2.68–2.99 Å
Si ×1; neighbours 2 Si at 2.40–2.53 Å, 6 Mg at 2.78–3.10 Å
Si ×1; neighbours 1 Si at 2.43 Å, 6 Mg at 2.68–3.03 Å
Si ×1; neighbours 2 Si at 2.36–2.41 Å, 6 Mg at 2.64–3.03 Å
Si ×1; neighbours 1 Si at 2.42 Å, 7 Mg at 2.69–2.77 Å
Si ×1; neighbours 1 Si at 2.40 Å, 7 Mg at 2.72–2.88 Å
Si ×1; neighbours 2 Si at 2.42–2.53 Å, 7 Mg at 2.71–3.00 Å
Si ×1; neighbours 1 Si at 2.36 Å, 6 Mg at 2.66–2.83 Å
Si ×1; neighbours 1 Si at 2.45 Å, 7 Mg at 2.71–2.89 Å
Si ×1; neighbours 2 Si at 2.41–2.43 Å, 6 Mg at 2.73–3.09 Å
Si ×1; neighbours 1 Si at 2.40 Å, 7 Mg at 2.72–3.15 Å
Volume 134.5 Å³ per formula unit, formation energy 0.28 eV per formula unit

Mg5Si9
Space group P1 (No. 1), 28 atoms in the conventional cell
Cell: a = 5.772 Å, b = 7.272 Å, c = 13.499 Å, α = 86.43 °, β = 78.84 °, γ = 71.47 °
Mg ×1; neighbours 7 Si at 2.74–3.13 Å, 2 Mg at 3.07–3.19 Å
Mg ×1; neighbours 4 Si at 2.64–2.92 Å, 5 Mg at 3.11–3.24 Å
Mg ×1; neighbours 5 Si at 2.71–2.98 Å, 5 Mg at 3.07–3.45 Å
Mg ×1; neighbours 5 Si at 2.74–3.07 Å, 4 Mg at 3.11–3.45 Å
Mg ×1; neighbours 5 Si at 2.63–2.83 Å, 3 Mg at 3.04–3.43 Å
Mg ×1; neighbours 5 Si at 2.66–2.98 Å, 5 Mg at 3.04–3.45 Å
Mg ×1; neighbours 7 Si at 2.69–3.13 Å, 2 Mg at 3.32–3.40 Å
Mg ×1; neighbours 6 Si at 2.66–3.08 Å, 3 Mg at 3.11–3.40 Å
Mg ×1; neighbours 8 Si at 2.67–3.15 Å, 2 Mg at 3.04–3.32 Å
Mg ×1; neighbours 6 Si at 2.73–2.96 Å, 3 Mg at 3.04–3.38 Å
Si ×1; neighbours 3 Si at 2.36–2.42 Å, 4 Mg at 2.71–2.99 Å
Si ×1; neighbours 4 Si at 2.37–2.66 Å, 4 Mg at 2.67–3.13 Å
Si ×1; neighbours 4 Si at 2.39–2.42 Å, 1 Mg at 3.12 Å
Si ×1; neighbours 4 Si at 2.36–2.47 Å, 3 Mg at 2.83–2.98 Å
Si ×1; neighbours 3 Si at 2.41–2.49 Å, 3 Mg at 2.80–2.98 Å
Si ×1; neighbours 3 Si at 2.39–2.59 Å, 4 Mg at 2.69–3.10 Å
Si ×1; neighbours 4 Si at 2.35–2.42 Å, 2 Mg at 2.95–3.07 Å
Si ×1; neighbours 4 Si at 2.38–2.66 Å, 1 Mg at 2.77 Å
Si ×1; neighbours 3 Si at 2.35–2.42 Å, 2 Mg at 2.81–2.92 Å
Si ×1; neighbours 1 Si at 2.36 Å, 5 Mg at 2.64–2.78 Å
Si ×1; neighbours 3 Si at 2.37–2.46 Å, 3 Mg at 2.67–3.08 Å
Si ×1; neighbours 4 Si at 2.36–2.49 Å, 3 Mg at 2.94–3.15 Å
Si ×1; neighbours 3 Si at 2.41 Å, 3 Mg at 2.66–2.74 Å
Si ×1; neighbours 3 Si at 2.38–2.45 Å, 3 Mg at 2.74–2.87 Å
Si ×1; neighbours 3 Si at 2.40–2.52 Å, 4 Mg at 2.66–2.96 Å
Si ×1; neighbours 3 Si at 2.39–2.41 Å, 3 Mg at 2.69–3.00 Å
Si ×1; neighbours 2 Si at 2.42–2.46 Å, 6 Mg at 2.63–2.89 Å
Si ×1; neighbours 2 Si at 2.39–2.42 Å, 4 Mg at 2.68–3.13 Å
Volume 263.6 Å³ per formula unit, formation energy 2.29 eV per formula unit

MgSi2
Space group P1 (No. 1), 24 atoms in the conventional cell
Cell: a = 6.093 Å, b = 7.751 Å, c = 10.024 Å, α = 71.71 °, β = 84.31 °, γ = 82.91 °
Mg ×1; neighbours 6 Si at 2.70–3.04 Å, 3 Mg at 3.14–3.44 Å
Mg ×1; neighbours 7 Si at 2.81–3.05 Å, 2 Mg at 3.03–3.44 Å
Mg ×1; neighbours 6 Si at 2.64–2.94 Å, 3 Mg at 3.19–3.38 Å
Mg ×1; neighbours 6 Si at 2.69–3.08 Å, 2 Mg at 3.03–3.13 Å
Mg ×1; neighbours 6 Si at 2.76–2.99 Å, 3 Mg at 3.08–3.27 Å
Mg ×1; neighbours 8 Si at 2.81–3.12 Å, 2 Mg at 3.08–3.13 Å
Mg ×1; neighbours 6 Si at 2.73–3.08 Å, 4 Mg at 3.19–3.52 Å
Mg ×1; neighbours 7 Si at 2.72–2.91 Å, 5 Mg at 3.10–3.52 Å
Si ×1; neighbours 4 Si at 2.34–2.41 Å, 2 Mg at 3.08–3.12 Å
Si ×1; neighbours 2 Si at 2.40–2.45 Å, 4 Mg at 2.64–2.85 Å
Si ×1; neighbours 3 Si at 2.40–2.61 Å, 4 Mg at 2.77–2.90 Å
Si ×1; neighbours 3 Si at 2.36–2.41 Å, 3 Mg at 2.85–3.07 Å
Si ×1; neighbours 2 Si at 2.34–2.38 Å, 4 Mg at 2.72–2.86 Å
Si ×1; neighbours 3 Si at 2.39–2.42 Å, 3 Mg at 2.70–3.02 Å
Si ×1; neighbours 4 Si at 2.40–2.61 Å, 4 Mg at 2.82–3.04 Å
Si ×1; neighbours 4 Si at 2.36–2.40 Å, 3 Mg at 2.81–3.08 Å
Si ×1; neighbours 2 Si at 2.36–2.47 Å, 5 Mg at 2.73–2.99 Å
Si ×1; neighbours 3 Si at 2.38–2.56 Å, 3 Mg at 2.81–2.91 Å
Si ×1; neighbours 3 Si at 2.35–2.44 Å, 2 Mg at 2.84–3.05 Å
Si ×1; neighbours 3 Si at 2.34–2.43 Å, 2 Mg at 2.69–2.95 Å
Si ×1; neighbours 3 Si at 2.40–2.47 Å, 4 Mg at 2.69–2.96 Å
Si ×1; neighbours 3 Si at 2.34–2.45 Å, 3 Mg at 2.78–2.82 Å
Si ×1; neighbours 3 Si at 2.37–2.42 Å, 3 Mg at 2.76–3.01 Å
Si ×1; neighbours 3 Si at 2.35–2.39 Å, 3 Mg at 2.76–2.88 Å
Volume 55.6 Å³ per formula unit, formation energy 0.52 eV per formula unit

Mg5Si9
Space group P1 (No. 1), 28 atoms in the conventional cell
Cell: a = 7.301 Å, b = 7.487 Å, c = 11.376 Å, α = 91.75 °, β = 108.50 °, γ = 116.59 °
Mg ×1; neighbours 6 Si at 2.71–2.90 Å, 3 Mg at 3.06–3.35 Å
Mg ×1; neighbours 5 Si at 2.68–2.97 Å, 4 Mg at 3.16–3.52 Å
Mg ×1; neighbours 6 Si at 2.74–3.12 Å, 1 Mg at 2.93 Å
Mg ×1; neighbours 6 Si at 2.78–3.02 Å, 4 Mg at 3.11–3.44 Å
Mg ×1; neighbours 7 Si at 2.64–3.09 Å, 4 Mg at 2.93–3.52 Å
Mg ×1; neighbours 9 Si at 2.71–3.08 Å, 2 Mg at 3.13–3.16 Å
Mg ×1; neighbours 6 Si at 2.64–3.09 Å, 3 Mg at 3.09–3.12 Å
Mg ×1; neighbours 7 Si at 2.72–3.01 Å, 1 Mg at 3.12 Å
Mg ×1; neighbours 8 Si at 2.67–3.10 Å, 2 Mg at 3.09–3.29 Å
Mg ×1; neighbours 6 Si at 2.74–3.04 Å, 2 Mg at 3.06–3.29 Å
Si ×1; neighbours 3 Si at 2.38–2.43 Å, 4 Mg at 2.75–3.04 Å
Si ×1; neighbours 4 Si at 2.38–2.44 Å, 1 Mg at 3.04 Å
Si ×1; neighbours 4 Si at 2.38–2.41 Å, 2 Mg at 3.02 Å
Si ×1; neighbours 2 Si at 2.36–2.51 Å, 5 Mg at 2.68–2.90 Å
Si ×1; neighbours 3 Si at 2.40–2.42 Å, 4 Mg at 2.71–2.94 Å
Si ×1; neighbours 3 Si at 2.35–2.39 Å, 4 Mg at 2.69–3.06 Å
Si ×1; neighbours 4 Si at 2.38–2.45 Å, 3 Mg at 2.95–3.09 Å
Si ×1; neighbours 3 Si at 2.36–2.52 Å, 5 Mg at 2.73–3.12 Å
Si ×1; neighbours 4 Si at 2.41–2.52 Å, 2 Mg at 2.94–3.10 Å
Si ×1; neighbours 3 Si at 2.38–2.61 Å, 5 Mg at 2.88–3.01 Å
Si ×1; neighbours 3 Si at 2.39 Å, 3 Mg at 2.72–3.02 Å
Si ×1; neighbours 4 Si at 2.39–2.45 Å, 2 Mg at 3.06–3.08 Å
Si ×1; neighbours 3 Si at 2.40–2.45 Å, 4 Mg at 2.77–3.04 Å
Si ×1; neighbours 4 Si at 2.36–2.52 Å, 4 Mg at 2.74–3.05 Å
Si ×1; neighbours 3 Si at 2.35–2.42 Å, 3 Mg at 2.64–2.99 Å
Si ×1; neighbours 2 Si at 2.44–2.52 Å, 5 Mg at 2.67–2.91 Å
Si ×1; neighbours 2 Si at 2.42–2.61 Å, 6 Mg at 2.71–2.87 Å
Si ×1; neighbours 2 Si at 2.42 Å, 4 Mg at 2.64–2.92 Å
Volume 258.1 Å³ per formula unit, formation energy 2.09 eV per formula unit